Polymorphs of CoI2O6 (computed, machine-learned potential, ±1.4 kcal/mol)

1) P-3, 134.1 Å³ per formula unit, energy above the lowest 24.7 kcal/mol
   Co: 6 O at 2.10 Å
   I: 3 O at 1.81 Å
   O: 1 I at 1.81 Å, 1 Co at 2.10 Å
2) P2_1, 130.0 Å³ per formula unit, energy above the lowest 0.0 kcal/mol
   Co: 6 O at 2.07–2.13 Å
   I: 3 O at 1.81 Å
   O: 1 I at 1.81 Å, 1 Co at 2.07–2.13 Å
3) P-3, 134.8 Å³ per formula unit, energy above the lowest 24.7 kcal/mol
   Co: 6 O at 2.10 Å
   I: 3 O at 1.81 Å
   O: 1 I at 1.81 Å, 1 Co at 2.10 Å
4) P2_1/c, 131.2 Å³ per formula unit, energy above the lowest 5.3 kcal/mol
   Co: 6 O at 2.05–2.12 Å
   I: 3 O at 1.78–1.83 Å
   O: 1 I at 1.78–1.83 Å, 0 to 2 Co at 2.05–2.12 Å

---

Polymorphs of CoLa2O4 (±5 kJ/mol)

A) Cmce, 95.7 Å³ per formula unit, energy above the lowest 0.0 kJ/mol; a = 5.420 Å, b = 12.554 Å, c = 5.628 Å
   La (0.500, 0.863, 0.485): 9 O at 2.33–3.29 Å
   Co (0.000, 0.000, 0.500): 6 O at 1.96–2.29 Å
   O (0.500, 0.680, 0.561): 1 Co at 2.29 Å, 5 La at 2.33–3.29 Å
   O (0.750, 0.516, 0.250): 2 Co at 1.96 Å, 4 La at 2.53–2.70 Å

B) I4/mmm, 93.7 Å³ per formula unit, energy above the lowest 6.8 kJ/mol; a = 3.844 Å, c = 12.687 Å
   La (0.000, 0.000, 0.637): 9 O at 2.33–2.77 Å
   Co (0.500, 0.500, 0.500): 6 O at 1.92–2.28 Å
   O (0.500, 0.000, 0.000): 2 Co at 1.92 Å, 4 La at 2.59 Å
   O (0.000, 0.000, 0.821): 1 Co at 2.28 Å, 5 La at 2.33–2.77 Å

---

Polymorphs of CoLaO3 (±7 meV/atom)

A) Pm-3m, 54.3 Å³ per formula unit, energy above the lowest 37 meV/atom
   La: 12 O at 2.68 Å
   Co: 6 O at 1.89 Å
   O: 2 Co at 1.89 Å, 4 La at 2.68 Å

B) R-3c, 54.6 Å³ per formula unit, energy above the lowest 0 meV/atom
   La: 12 O at 2.40–3.02 Å
   Co: 6 O at 1.92 Å
   O: 2 Co at 1.92 Å, 4 La at 2.40–3.02 Å

C) Pnma, 54.8 Å³ per formula unit, energy above the lowest 0 meV/atom
   La: 12 O at 2.39–3.05 Å
   Co: 6 O at 1.93 Å
   O: 2 Co at 1.93 Å, 4 La at 2.43–3.05 Å
   O: 2 Co at 1.93 Å, 4 La at 2.39–3.04 Å

---

Polymorphs of CoN5Br3 (±6 kJ/mol)

a) P1, 201.2 Å³ per formula unit, relative energy 91.3 kJ/mol
   Co: 3 to 5 N at 1.54–2.20 Å, 2 to 3 Br at 2.63–3.18 Å
   Br: 1 N at 1.78–1.93 Å, 0 to 2 Co at 2.63–3.18 Å
   N: 0 to 2 N at 1.10–1.30 Å, 0 to 2 Br at 1.78–1.93 Å, 0 to 1 Co at 1.54–2.20 Å
b) P1, 186.9 Å³ per formula unit, relative energy 6.2 kJ/mol
   Co: 3 to 4 N at 1.64–2.08 Å, 3 to 4 Br at 2.57–3.19 Å
   Br: 1 N at 1.80–1.94 Å, 0 to 2 Co at 2.57–3.19 Å
   N: 0 to 2 N at 1.13–1.24 Å, 0 to 2 Co at 1.64–2.08 Å, 0 to 2 Br at 1.80–1.94 Å
c) P2_1, 215.2 Å³ per formula unit, relative energy 0.0 kJ/mol
   Co: 3 to 4 N at 1.57–2.18 Å, 1 to 4 Br at 2.97–3.18 Å
   Br: 1 N at 1.78–1.91 Å, 0 to 1 Co at 2.97–3.18 Å
   N: 0 to 1 N at 1.10 Å, 0 to 1 Co at 1.57–2.18 Å, 0 to 2 Br at 1.78–1.91 Å
d) Pna2_1, 169.3 Å³ per formula unit, relative energy 792.5 kJ/mol
   Co: 4 N at 1.59–1.94 Å, 3 Br at 3.01–3.07 Å
   Br: 1 to 2 N at 1.81–1.98 Å, 1 Co at 3.01–3.07 Å
   N: 0 to 2 Br at 1.81–1.98 Å, 0 to 1 Co at 1.59–1.94 Å